Crystal structures (computed, ±5 kJ/mol per atom)

### KCo2P2O8
Space group P-1 (No. 2), 52 atoms in the conventional cell
Cell: a = 8.637 Å, b = 9.410 Å, c = 9.496 Å, α = 89.11 °, β = 81.90 °, γ = 84.10 °
K ×2 at 0.7880 0.4297 0.9372
K ×2 at 0.7239 0.0596 0.5451
Co ×2 at 0.5448 0.5422 0.3074
Co ×2 at 0.9660 0.6955 0.4496
Co ×2 at 0.8795 0.8046 0.9442
Co ×2 at 0.6152 0.0682 0.1893
P ×2 at 0.5177 0.7751 0.0710
P ×2 at 0.9823 0.9358 0.2130
P ×2 at 0.9145 0.4159 0.2824
P ×2 at 0.5824 0.7212 0.5691
O ×2 at 0.0044 0.6448 0.8628
O ×2 at 0.5055 0.1397 0.3724
O ×2 at 0.5876 0.6035 0.6840
O ×2 at 0.9035 0.3040 0.3989
O ×2 at 0.6877 0.7405 0.9914
O ×2 at 0.8252 0.0245 0.2364
O ×2 at 0.9874 0.8180 0.0999
O ×2 at 0.5112 0.8966 0.1748
O ×2 at 0.5987 0.2005 0.0345
O ×2 at 0.8854 0.9673 0.8419
O ×2 at 0.5247 0.3629 0.8486
O ×2 at 0.9708 0.1318 0.6513
O ×2 at 0.7480 0.4735 0.2504
O ×2 at 0.7446 0.7494 0.5007
O ×2 at 0.0063 0.5369 0.3183
O ×2 at 0.4858 0.6656 0.4570
Volume 190.0 Å³ per formula unit, formation energy -2658 kJ/mol

---

### NiH12PO9
Space group Pnnm (No. 58), 184 atoms in the conventional cell
Cell: a = 11.183 Å, b = 18.352 Å, c = 7.283 Å
Ni ×2 at 0.0000 0.0000 0.5000
Ni ×2 at 0.0000 0.5000 0.0000
Ni ×4 at 0.1989 0.6752 0.5000
P ×4 at 0.1120 0.8572 0.0000
P ×4 at 0.2096 0.3116 0.5000
H ×8 at 0.9942 0.6815 0.6811
H ×8 at 0.0488 0.8663 0.6099
H ×8 at 0.0769 0.7433 0.7579
H ×8 at 0.0881 0.6312 0.1063
H ×8 at 0.0958 0.1637 0.8189
H ×8 at 0.1292 0.4232 0.7469
H ×8 at 0.1230 0.9850 0.1875
H ×8 at 0.1250 0.5381 0.6061
H ×8 at 0.1496 0.0624 0.7262
H ×8 at 0.2075 0.4852 0.8300
H ×8 at 0.2000 0.1808 0.6811
H ×8 at 0.2094 0.3030 0.8910
O ×4 at 0.0193 0.8911 0.5000
O ×8 at 0.0520 0.8275 0.8265
O ×8 at 0.0791 0.6930 0.7084
O ×4 at 0.0854 0.5986 0.0000
O ×4 at 0.1194 0.9398 0.0000
O ×8 at 0.1246 0.4734 0.2019
O ×8 at 0.1356 0.0113 0.6938
O ×4 at 0.1256 0.5704 0.5000
O ×8 at 0.1475 0.3385 0.6753
O ×8 at 0.1810 0.1525 0.7947
O ×4 at 0.2244 0.2292 0.5000
O ×4 at 0.2499 0.2838 0.0000
Volume 186.8 Å³ per formula unit, formation energy -2911 kJ/mol

---

### ScTiTl2
Space group I-4m2 (No. 119), 8 atoms in the conventional cell
Cell: a = 4.149 Å, c = 9.834 Å
Sc ×2 at 0.5000 0.0000 0.2500
Ti ×2 at 0.5000 0.5000 0.0000
Tl ×2 at 0.0000 0.0000 0.0000
Tl ×2 at 0.0000 0.5000 0.2500
Volume 84.7 Å³ per formula unit, formation energy -76 kJ/mol

---

### Rb3Sm
Space group Fm-3m (No. 225), 16 atoms in the conventional cell
Cell: a = 10.618 Å
Rb ×8 at 0.7500 0.7500 0.2500
Rb ×4 at 0.0000 0.0000 0.5000
Sm ×4 at 0.5000 0.5000 0.0000
Volume 299.3 Å³ per formula unit, formation energy 89 kJ/mol
Same arrangement of atoms: Rb3Tc, K3Ga, K3Cd, Rb3Mn